Relaxed crystal structures (calculated, from a machine-learned potential, ±0.03 eV/atom)

Na2Li3FeO4
Space group Pnnm (No. 58), 40 atoms in the conventional cell
Cell: a = 7.886 Å, b = 8.232 Å, c = 6.531 Å
Na ×4; neighbours 6 O at 2.39–2.71 Å
Na ×4; neighbours 6 O at 2.40–2.56 Å
Li ×8; neighbours 4 O at 1.94–2.05 Å
Li ×4; neighbours 4 O at 1.86–2.08 Å
Fe ×4; neighbours 4 O at 1.86–1.90 Å
O ×4; neighbours 1 Fe at 1.89 Å, 3 Li at 1.94–2.08 Å, 3 Na at 2.39–2.56 Å
O ×8; neighbours 3 Li at 1.86–2.01 Å, 1 Fe at 1.86 Å, 3 Na at 2.40–2.71 Å
O ×4; neighbours 1 Fe at 1.90 Å, 3 Li at 2.05–2.07 Å, 3 Na at 2.42–2.44 Å
Volume 106.0 Å³ per formula unit, formation energy -1.913 eV/atom

NaLi3Fe2Ti2P6O24
Space group R3 (No. 146), 114 atoms in the conventional cell
Cell: a = 8.298 Å, c = 22.178 Å
Na ×3; neighbours 6 O at 2.48–2.74 Å
Li ×9; neighbours 4 O at 1.98–2.10 Å
Ti ×3; neighbours 6 O at 1.85–2.03 Å
Ti ×3; neighbours 6 O at 1.90–1.94 Å
Fe ×3; neighbours 6 O at 1.99–2.02 Å
Fe ×3; neighbours 6 O at 1.95–2.05 Å
P ×9; neighbours 4 O at 1.51–1.55 Å
P ×9; neighbours 4 O at 1.52–1.54 Å
O ×9; neighbours 1 P at 1.53 Å, 1 Fe at 1.95 Å, 1 Li at 1.98 Å
O ×9; neighbours 1 P at 1.51 Å, 1 Ti at 1.94 Å
O ×9; neighbours 1 P at 1.55 Å, 1 Li at 1.99 Å, 1 Ti at 2.03 Å
O ×9; neighbours 1 P at 1.52 Å, 1 Ti at 1.90 Å
O ×9; neighbours 1 P at 1.54 Å, 1 Ti at 1.85 Å
O ×9; neighbours 1 P at 1.54 Å, 1 Fe at 2.05 Å, 1 Li at 2.10 Å, 1 Na at 2.74 Å
O ×9; neighbours 1 P at 1.52 Å, 1 Fe at 1.99 Å, 1 Na at 2.48 Å
O ×9; neighbours 1 P at 1.54 Å, 1 Li at 1.99 Å, 1 Fe at 2.02 Å
Volume 440.8 Å³ per formula unit, formation energy -2.604 eV/atom

Na9LiFe10Si20O60
Space group P1 (No. 1), 100 atoms in the conventional cell
Cell: a = 9.619 Å, b = 10.213 Å, c = 11.082 Å, α = 94.97 °, β = 98.26 °, γ = 99.06 °
Na: neighbours 8 O at 2.36–2.86 Å
Li: neighbours 4 O at 2.02–2.23 Å
Fe: neighbours 6 O at 1.92–2.13 Å
Si: neighbours 4 O at 1.59–1.65 Å
O: neighbours 1 to 2 Si at 1.59–1.65 Å, 0 to 2 Fe at 1.92–2.13 Å, 0 to 2 Na at 2.36–2.86 Å, 0 to 1 Li at 2.02–2.23 Å
Volume 1057.2 Å³ per formula unit, formation energy -2.712 eV/atom